## Crystal structures (calculated, machine-learned potential, ±0.7 kcal/mol per atom)

Li3V3P8O29
Space group P1 (No. 1), 86 atoms in the conventional cell
Cell: a = 9.503 Å, b = 9.552 Å, c = 14.550 Å, α = 79.59 °, β = 84.67 °, γ = 60.32 °
Li: neighbours 3 to 5 O at 1.81–2.29 Å
V: neighbours 6 O at 1.73–2.01 Å
P: neighbours 4 O at 1.45–1.62 Å
O: neighbours 1 to 2 P at 1.45–1.62 Å, 0 to 2 Li at 1.81–2.29 Å, 0 to 1 V at 1.73–2.01 Å
Volume 564.3 Å³ per formula unit, formation energy -2332 kcal/mol

LiVPO5
Space group P-1 (No. 2), 16 atoms in the conventional cell
Cell: a = 4.894 Å, b = 5.822 Å, c = 7.832 Å, α = 68.66 °, β = 80.48 °, γ = 88.14 °
Li ×2; neighbours 4 O at 1.82–2.04 Å
V ×2; neighbours 6 O at 1.67–2.18 Å, 1 V at 2.73 Å
P ×2; neighbours 4 O at 1.46–1.61 Å
O ×2; neighbours 2 V at 1.67–2.00 Å, 1 Li at 2.04 Å
O ×2; neighbours 1 P at 1.61 Å, 2 V at 1.96–2.18 Å
O ×2; neighbours 1 P at 1.46 Å, 1 Li at 1.82 Å
O ×2; neighbours 1 P at 1.57 Å, 1 V at 1.95 Å, 1 Li at 2.01 Å
O ×2; neighbours 1 P at 1.54 Å, 1 Li at 1.96 Å, 1 V at 2.02 Å
Volume 102.5 Å³ per formula unit, formation energy -460 kcal/mol

Li5V3P8O29
Space group Cc (No. 9), 180 atoms in the conventional cell
Cell: a = 16.685 Å, b = 9.516 Å, c = 14.114 Å, β = 90.87 °
Li ×4; neighbours 5 O at 1.93–2.42 Å
Li ×4; neighbours 4 O at 1.90–2.40 Å
Li ×4; neighbours 4 O at 1.89–2.23 Å
Li ×4; neighbours 4 O at 1.92–2.13 Å
Li ×4; neighbours 4 O at 1.83–2.14 Å
V ×4; neighbours 6 O at 1.75–2.05 Å
V ×4; neighbours 6 O at 1.72–2.00 Å
V ×4; neighbours 6 O at 1.82–2.02 Å
P ×4; neighbours 4 O at 1.48–1.59 Å
P ×4; neighbours 4 O at 1.48–1.60 Å
P ×4; neighbours 4 O at 1.49–1.59 Å
P ×4; neighbours 4 O at 1.46–1.66 Å
P ×4; neighbours 4 O at 1.48–1.60 Å
P ×4; neighbours 4 O at 1.48–1.59 Å
P ×4; neighbours 4 O at 1.47–1.59 Å
P ×4; neighbours 4 O at 1.48–1.61 Å
O ×4; neighbours 1 P at 1.47 Å, 2 Li at 1.83–2.18 Å
O ×4; neighbours 1 P at 1.53 Å, 1 V at 1.92 Å, 1 Li at 2.14 Å
O ×4; neighbours 2 P at 1.59 Å
O ×4; neighbours 1 P at 1.48 Å, 2 Li at 1.92–1.95 Å
O ×4; neighbours 1 P at 1.52 Å, 1 V at 1.89 Å
O ×4; neighbours 1 P at 1.54 Å, 1 V at 1.92 Å, 1 Li at 1.99 Å
O ×4; neighbours 1 P at 1.53 Å, 1 V at 2.02 Å, 1 Li at 2.30 Å
O ×4; neighbours 1 P at 1.55 Å, 1 V at 1.82 Å
O ×4; neighbours 1 P at 1.48 Å, 2 Li at 1.90–1.94 Å
O ×4; neighbours 1 P at 1.51 Å, 1 V at 2.02 Å, 1 Li at 2.23 Å
O ×4; neighbours 1 P at 1.66 Å, 1 V at 1.72 Å
O ×4; neighbours 1 P at 1.55 Å, 1 V at 1.92 Å, 1 Li at 2.40 Å
O ×4; neighbours 1 P at 1.52 Å, 1 V at 1.88 Å
O ×4; neighbours 1 P at 1.46 Å
O ×4; neighbours 2 P at 1.59 Å
O ×4; neighbours 1 P at 1.49 Å, 2 Li at 1.94–1.98 Å
O ×4; neighbours 1 P at 1.52 Å, 1 Li at 1.95 Å, 1 V at 2.05 Å
O ×4; neighbours 1 P at 1.48 Å, 2 Li at 1.89–2.02 Å
O ×4; neighbours 1 P at 1.50 Å, 1 V at 1.94 Å
O ×4; neighbours 1 P at 1.56 Å, 1 V at 1.82 Å
O ×4; neighbours 1 P at 1.61 Å, 1 V at 1.75 Å
O ×4; neighbours 1 P at 1.52 Å, 1 V at 1.93 Å
O ×4; neighbours 1 P at 1.48 Å, 2 Li at 1.93 Å
O ×4; neighbours 2 P at 1.59 Å
O ×4; neighbours 1 P at 1.53 Å, 1 V at 1.83 Å, 1 Li at 2.42 Å
O ×4; neighbours 1 P at 1.54 Å, 1 V at 2.00 Å, 1 Li at 2.13 Å
O ×4; neighbours 1 P at 1.55 Å, 1 V at 1.83 Å
O ×4; neighbours 1 P at 1.53 Å, 1 V at 1.92 Å
O ×4; neighbours 1 P at 1.48 Å, 1 Li at 1.92 Å
Volume 560.2 Å³ per formula unit, formation energy -2572 kcal/mol

Li3V3P8O29
Space group P1 (No. 1), 86 atoms in the conventional cell
Cell: a = 9.481 Å, b = 9.592 Å, c = 14.282 Å, α = 90.93 °, β = 90.74 °, γ = 119.55 °
Li: neighbours 3 to 4 O at 1.82–2.21 Å
V: neighbours 6 O at 1.72–2.01 Å
P: neighbours 4 O at 1.45–1.63 Å
O: neighbours 1 to 2 P at 1.45–1.63 Å, 0 to 2 Li at 1.82–2.21 Å, 0 to 1 V at 1.72–2.01 Å
Volume 564.7 Å³ per formula unit, formation energy -2323 kcal/mol

---

### Li3V3P8O29
Space group P1 (No. 1), 86 atoms in the conventional cell
Cell: a = 9.472 Å, b = 9.549 Å, c = 13.745 Å, α = 82.94 °, β = 82.25 °, γ = 61.04 °
Li: neighbours 3 to 4 O at 1.85–2.21 Å
V: neighbours 6 O at 1.76–2.09 Å
P: neighbours 4 O at 1.45–1.61 Å
O: neighbours 1 to 2 P at 1.45–1.61 Å, 0 to 2 Li at 1.85–2.21 Å, 0 to 1 V at 1.76–2.09 Å
Volume 537.7 Å³ per formula unit, formation energy -2333 kcal/mol

### LiV2P3O12
Space group P2_1/c (No. 14), 72 atoms in the conventional cell
Cell: a = 8.452 Å, b = 8.476 Å, c = 14.305 Å, β = 125.96 °
Li ×4 at 0.8378 0.7111 0.7577; neighbours 5 O at 1.89–2.23 Å
V ×4 at 0.8607 0.0200 0.6147; neighbours 6 O at 1.77–1.97 Å
V ×4 at 0.3643 0.9637 0.1150; neighbours 6 O at 1.78–2.01 Å
P ×4 at 0.0210 0.2481 0.9954; neighbours 4 O at 1.51–1.57 Å
P ×4 at 0.7475 0.3787 0.6446; neighbours 4 O at 1.50–1.57 Å
P ×4 at 0.4609 0.1115 0.3514; neighbours 4 O at 1.50–1.55 Å
O ×4 at 0.1783 0.8121 0.1026; neighbours 1 P at 1.51 Å, 1 V at 1.96 Å
O ×4 at 0.9853 0.6427 0.9224; neighbours 1 P at 1.52 Å, 1 V at 1.97 Å, 1 Li at 2.00 Å
O ×4 at 0.7438 0.9176 0.6772; neighbours 1 P at 1.55 Å, 1 V at 1.89 Å, 1 Li at 1.99 Å
O ×4 at 0.4485 0.6211 0.3758; neighbours 1 P at 1.50 Å, 1 V at 2.01 Å
O ×4 at 0.0988 0.3465 0.9367; neighbours 1 P at 1.57 Å, 1 V at 1.77 Å
O ×4 at 0.7193 0.4243 0.5295; neighbours 1 P at 1.57 Å, 1 V at 1.78 Å
O ×4 at 0.8511 0.2190 0.6804; neighbours 1 P at 1.53 Å, 1 V at 1.96 Å, 1 Li at 2.23 Å
O ×4 at 0.4790 0.0099 0.2699; neighbours 1 P at 1.53 Å, 1 V at 1.87 Å
O ×4 at 0.1714 0.1235 0.0687; neighbours 1 P at 1.51 Å, 1 V at 1.91 Å
O ×4 at 0.4488 0.2883 0.3258; neighbours 1 P at 1.53 Å, 1 V at 1.96 Å, 1 Li at 1.97 Å
O ×4 at 0.6208 0.0712 0.4748; neighbours 1 P at 1.50 Å, 1 V at 1.88 Å
O ×4 at 0.8854 0.5024 0.7330; neighbours 1 P at 1.53 Å, 1 Li at 1.89 Å, 1 V at 1.97 Å
Volume 207.4 Å³ per formula unit, formation energy -1039 kcal/mol

### Li4V3P8O29
Space group P1 (No. 1), 88 atoms in the conventional cell
Cell: a = 9.506 Å, b = 9.547 Å, c = 14.219 Å, α = 87.62 °, β = 89.31 °, γ = 60.22 °
Li: neighbours 4 to 5 O at 1.82–2.29 Å
V: neighbours 6 O at 1.74–2.02 Å
P: neighbours 4 O at 1.46–1.62 Å
O: neighbours 1 to 2 P at 1.46–1.62 Å, 0 to 2 Li at 1.82–2.29 Å, 0 to 1 V at 1.74–2.02 Å
Volume 559.5 Å³ per formula unit, formation energy -2459 kcal/mol

### Li6V3P8O29
Space group P1 (No. 1), 92 atoms in the conventional cell
Cell: a = 9.572 Å, b = 9.590 Å, c = 13.703 Å, α = 88.10 °, β = 87.91 °, γ = 60.34 °
Li: neighbours 4 O at 1.84–2.41 Å
V: neighbours 6 O at 1.77–2.03 Å
P: neighbours 4 O at 1.47–1.61 Å
O: neighbours 1 to 2 P at 1.47–1.61 Å, 0 to 2 Li at 1.84–2.41 Å, 0 to 1 V at 1.77–2.03 Å
Volume 546.1 Å³ per formula unit, formation energy -2687 kcal/mol

### Li4V3P8O29
Space group P1 (No. 1), 88 atoms in the conventional cell
Cell: a = 9.491 Å, b = 9.515 Å, c = 14.105 Å, α = 90.26 °, β = 91.31 °, γ = 119.82 °
Li: neighbours 4 to 5 O at 1.84–2.27 Å
V: neighbours 6 O at 1.78–2.04 Å
P: neighbours 4 O at 1.46–1.61 Å
O: neighbours 1 to 2 P at 1.46–1.61 Å, 0 to 2 Li at 1.84–2.27 Å, 0 to 1 V at 1.78–2.04 Å
Volume 552.3 Å³ per formula unit, formation energy -2457 kcal/mol

### Li3V3P8O29
Space group C2 (No. 5), 172 atoms in the conventional cell
Cell: a = 16.602 Å, b = 9.497 Å, c = 14.048 Å, β = 93.38 °
Li ×4 at 0.6612 0.5530 0.8193; neighbours 4 O at 1.83–2.03 Å
Li ×4 at 0.6673 0.4350 0.3203; neighbours 4 O at 1.86–2.04 Å
Li ×4 at 0.9894 0.9864 0.7549; neighbours 5 O at 2.03–2.31 Å
V ×4 at 0.7839 0.7864 0.4875; neighbours 6 O at 1.74–1.98 Å
V ×2 at 0.5000 0.0357 0.0000; neighbours 6 O at 1.83–1.90 Å
V ×2 at 0.5000 0.9513 0.5000; neighbours 6 O at 1.82–1.91 Å
V ×4 at 0.7834 0.2021 0.9925; neighbours 6 O at 1.73–1.99 Å
P ×4 at 0.6658 0.5843 0.6019; neighbours 4 O at 1.46–1.58 Å
P ×4 at 0.6629 0.4073 0.1019; neighbours 4 O at 1.46–1.59 Å
P ×4 at 0.8978 0.7886 0.0793; neighbours 4 O at 1.47–1.60 Å
P ×4 at 0.8267 0.5002 0.3823; neighbours 4 O at 1.46–1.61 Å
P ×4 at 0.8276 0.4859 0.8813; neighbours 4 O at 1.46–1.62 Å
P ×4 at 0.9613 0.7535 0.5922; neighbours 4 O at 1.46–1.59 Å
P ×4 at 0.8973 0.1976 0.5800; neighbours 4 O at 1.47–1.60 Å
P ×4 at 0.9630 0.2333 0.0933; neighbours 4 O at 1.46–1.59 Å
O ×4 at 0.5953 0.5884 0.3460; neighbours 1 P at 1.47 Å, 2 Li at 1.93–2.17 Å
O ×4 at 0.6782 0.5661 0.0788; neighbours 1 P at 1.57 Å, 1 V at 1.78 Å
O ×4 at 0.5962 0.3611 0.0227; neighbours 2 P at 1.59 Å
O ×4 at 0.5941 0.3965 0.8457; neighbours 1 P at 1.47 Å, 2 Li at 1.91–2.26 Å
O ×4 at 0.7431 0.6576 0.5771; neighbours 1 P at 1.52 Å, 1 V at 1.91 Å
O ×4 at 0.6778 0.4229 0.5837; neighbours 1 P at 1.57 Å, 1 V at 1.78 Å
O ×4 at 0.7526 0.5513 0.9216; neighbours 1 P at 1.53 Å, 1 V at 1.99 Å, 1 Li at 2.03 Å
O ×4 at 0.8135 0.7139 0.0726; neighbours 1 P at 1.57 Å, 1 V at 1.81 Å
O ×4 at 0.8702 0.8936 0.8042; neighbours 1 P at 1.46 Å, 2 Li at 1.86–2.31 Å
O ×4 at 0.8724 0.7981 0.5826; neighbours 1 P at 1.53 Å, 1 V at 1.93 Å, 1 Li at 2.02 Å
O ×4 at 0.7539 0.4380 0.4291; neighbours 1 P at 1.53 Å, 1 V at 1.98 Å, 1 Li at 2.04 Å
O ×4 at 0.8333 0.6573 0.4259; neighbours 1 P at 1.61 Å, 1 V at 1.74 Å
O ×4 at 0.7397 0.3280 0.0832; neighbours 1 P at 1.52 Å, 1 V at 1.92 Å
O ×4 at 0.8172 0.5057 0.2784; neighbours 1 P at 1.46 Å
O ×4 at 0.8250 0.4723 0.7778; neighbours 1 P at 1.46 Å
O ×4 at 0.8129 0.2726 0.5764; neighbours 1 P at 1.57 Å, 1 V at 1.80 Å
O ×4 at 0.9027 0.5560 0.9316; neighbours 1 P at 1.55 Å, 1 V at 1.84 Å
O ×4 at 0.8313 0.3321 0.9311; neighbours 1 P at 1.62 Å, 1 V at 1.73 Å
O ×4 at 0.9624 0.6754 0.0834; neighbours 1 P at 1.52 Å, 1 V at 1.90 Å
O ×2 at 0.0000 0.8147 0.5000; neighbours 2 P at 1.59 Å
O ×4 at 0.5037 0.3071 0.6787; neighbours 1 P at 1.46 Å, 1 Li at 2.03 Å
O ×4 at 0.9642 0.5900 0.5766; neighbours 1 P at 1.57 Å, 1 V at 1.82 Å
O ×4 at 0.9039 0.4319 0.4286; neighbours 1 P at 1.54 Å, 1 V at 1.84 Å
O ×4 at 0.8733 0.1920 0.0852; neighbours 1 P at 1.54 Å, 1 V at 1.92 Å, 1 Li at 1.99 Å
O ×4 at 0.9669 0.3966 0.0786; neighbours 1 P at 1.57 Å, 1 V at 1.83 Å
O ×4 at 0.8632 0.1084 0.3035; neighbours 1 P at 1.46 Å, 1 Li at 1.83 Å
O ×4 at 0.9617 0.3110 0.5833; neighbours 1 P at 1.52 Å, 1 V at 1.91 Å
O ×4 at 0.9015 0.1276 0.4771; neighbours 2 P at 1.58 Å
O ×4 at 0.9937 0.1760 0.8218; neighbours 1 P at 1.46 Å, 1 Li at 2.03 Å
O ×2 at 0.0000 0.1720 0.0000; neighbours 2 P at 1.59 Å
Volume 552.8 Å³ per formula unit, formation energy -2330 kcal/mol

### Li3V3P8O29
Space group P1 (No. 1), 86 atoms in the conventional cell
Cell: a = 9.491 Å, b = 9.551 Å, c = 14.001 Å, α = 86.99 °, β = 89.76 °, γ = 60.32 °
Li: neighbours 4 O at 1.83–2.41 Å
V: neighbours 6 O at 1.76–2.00 Å
P: neighbours 4 O at 1.46–1.61 Å
O: neighbours 1 to 2 P at 1.46–1.61 Å, 0 to 2 Li at 1.83–2.41 Å, 0 to 1 V at 1.76–2.00 Å
Volume 550.4 Å³ per formula unit, formation energy -2344 kcal/mol

### Li3V3P8O29
Space group P1 (No. 1), 86 atoms in the conventional cell
Cell: a = 9.503 Å, b = 9.517 Å, c = 14.592 Å, α = 93.52 °, β = 90.94 °, γ = 119.56 °
Li: neighbours 3 to 4 O at 1.82–2.37 Å
V: neighbours 6 O at 1.74–2.05 Å
P: neighbours 4 O at 1.45–1.61 Å
O: neighbours 1 to 2 P at 1.45–1.61 Å, 0 to 2 Li at 1.82–2.37 Å, 0 to 1 V at 1.74–2.05 Å
Volume 572.0 Å³ per formula unit, formation energy -2330 kcal/mol